## Median bond lengths in relaxed crystals (calculated, from a machine-learned potential)

bond  neighbours  average length, median (Å)  average length, middle 80% (Å)  crystals  example
Y–S   6           2.71                        2.68–2.75                       90        YS
Y–S   7           2.82                        2.78–2.85                       35        CeY3S6
Y–S   8           2.89                        2.83–2.93                       28        Y2HfS5

* * *

- La–S: neighbours 6, average length, median 2.83 Å, average length, middle 80% 2.79–2.93 Å, crystals 35, example LaUS2
- La–S: neighbours 7, average length, median 2.95 Å, average length, middle 80% 2.91–3.00 Å, crystals 20, example SrCuLaS3
- La–S: neighbours 8, average length, median 3.00 Å, average length, middle 80% 2.95–3.04 Å, crystals 100, example CuLa3GeS7
- La–S: neighbours 9, average length, median 3.07 Å, average length, middle 80% 3.04–3.10 Å, crystals 12, example LaGaS3

* * *

bond,neighbours,"average length, median (Å)","average length, middle 80% (Å)",crystals,example
Y(III)–S,6,2.72,2.69–2.75,27,NaYS2
Y(III)–S,7,2.83,2.79–2.84,11,Y9Ga5S21

* * *

bond: Nb(V)–S
neighbours: 4
average length, median (Å): 2.28
average length, middle 80% (Å): 2.26–2.31
crystals: 14
example: K2AgNbS4

* * *

bond	neighbours	average length, median (Å)	average length, middle 80% (Å)	crystals	example
Ta(V)–S	4	2.27	2.27–2.29	14	K3Ag3Ta2S8
Ta(V)–S	6	2.46	2.42–2.48	4	Ba11Ta6S26

* * *

bond,neighbours,"average length, median (Å)","average length, middle 80% (Å)",crystals,example
Ge–Te,3,2.81,2.77–2.87,25,InGe2SbTe5
Ge–Te,4,2.62,2.55–2.94,28,MnAg2GeTe4
Ge–Te,5,2.94,2.93–2.94,6,Ge13Sb13Te32
Ge–Te,6,2.96,2.93–2.98,14,GeBi2Te4